## Lowest-energy products of mixtures of solids, 0 K (calculated)

DyF3 + Pu: no products of lower energy found

TbF3 + Pt: no products of lower energy found

Bi2O3 + CuO -> CuBi2O4
Formation energies (kcal/mol): Bi2O3 -136.6; CuO -37.1; CuBi2O4 -179.3.
ΔE = 1×(-179.3) − 1×(-136.6) − 1×(-37.1) ≈ -6 ± 3 kcal/mol

PmBr3 + SrBr2: no products of lower energy found

Na2Se + Pd: no products of lower energy found

As2Se3 + Rb2Se -> 2 RbAsSe2
Formation energies (kcal/mol): As2Se3 -16.2; Rb2Se -86.4; RbAsSe2 -65.0.
ΔE = 2×(-65.0) − 1×(-16.2) − 1×(-86.4) ≈ -27 ± 6 kcal/mol

* * *

2 Ga2Se3 + 6 Cu → Cu3Ga + 3 CuGaSe2   -23 ± 14 kcal/mol
6 FeSe + 3 Bi2Se3 → 2 Bi + Bi4Se3 + 6 FeSe2   -28 ± 20 kcal/mol
3 Bi2O3 + 6 WO2 → 4 Bi + 4 WO3 + Bi2W2O9   -118 ± 15 kcal/mol

* * *

CdBr2 + RhBr3: no products of lower energy found
4 GaCl3 + 3 Zr = 4 Ga + 3 ZrCl4   -877 ± 40 kJ/mol

* * *

KCl + Nd: no products of lower energy found
UN2 + 2 Sr -> Sr2N + UN   -0.78 ± 0.4 eV
TbI3 + ZnI2: no products of lower energy found
3 MgI2 + 2 Ac -> 3 Mg + 2 AcI3   -1.86 ± 0.2 eV
3 PuSe2 + 4 La -> Pu + 4 LaSe + 2 PuSe   -10.17 ± 0.5 eV
RuO2 + Rh2O3: no products of lower energy found
Rh2S3 + 6 Rb -> 2 Rh + 3 Rb2S   -8.00 ± 0.4 eV
BeO + Tl2O3: no products of lower energy found

* * *

Rb2S + Nd2S3 = 2 RbNdS2   −1.27 ± 0.18 eV
TlF3 + Co = TlCoF3   −2.93 ± 0.1 eV
10 MnO + 5 Rb2O = Rb + 3 Rb2Mn3O4 + Rb3MnO3   −3.52 ± 0.7 eV
TiS2 + Cr2S3: no products of lower energy found
Pm2S3 + Y2S3: no products of lower energy found
Al2Te3 + 7 PtTe = 2 PtAl + 5 PtTe2   −2.97 ± 0.6 eV
CsCl + CCl3: no products of lower energy found
YI3 + Mn: no products of lower energy found
4 CaO + 5 OsO2 = Os + 2 Ca2Os2O7   −1.54 ± 0.5 eV
EuBr2 + Ho: no products of lower energy found

* * *

MoSe2 + MnSe: no products of lower energy found
3 NiF2 + 2 Pu → 3 Ni + 2 PuF3   -1193 ± 20 kJ/mol
Ce2Te3 + BeTe: no products of lower energy found
8 Ag2S + 24 P2S3 → 7 P4S5 + 3 P4S7 + 8 Ag2PS3   -494 ± 90 kJ/mol
CdO + NiO: no products of lower energy found
Tm2O3 + 2 SnO2 → Tm2Sn2O7   -72 ± 18 kJ/mol